# Relaxed crystal structure (computed, ±0.05 eV per atom)

PdGe
Space group Pnma (No. 62), 8 atoms in the conventional cell
Cell: a = 5.769 Å, b = 3.491 Å, c = 6.222 Å
Ge ×4; neighbours 6 Pd at 2.48–2.62 Å
Pd ×4; neighbours 6 Ge at 2.48–2.62 Å, 4 Pd at 2.94–2.98 Å
Volume 31.3 Å³ per formula unit, formation energy -0.98 eV per formula unit

# Relaxed crystal structures (±5 kJ/mol per atom)

Pd25Ge9
Space group P-3 (No. 147), 34 atoms in the conventional cell
Cell: a = 7.322 Å, c = 10.543 Å
Ge ×1 at 0.0000 0.0000 0.5000; neighbours 8 Pd at 2.47–2.61 Å
Ge ×2 at 0.6667 0.3333 0.5230; neighbours 10 Pd at 2.43–2.94 Å
Ge ×6 at 0.3404 0.3329 0.8223; neighbours 11 Pd at 2.45–3.10 Å
Pd ×6 at 0.6548 0.9340 0.5788; neighbours 4 Ge at 2.43–2.94 Å, 9 Pd at 2.77–3.32 Å
Pd ×6 at 0.4139 0.0880 0.6868; neighbours 3 Ge at 2.51–2.63 Å, 10 Pd at 2.77–3.16 Å
Pd ×2 at 0.3333 0.6667 0.1095; neighbours 3 Ge at 2.49 Å, 9 Pd at 2.74–2.85 Å
Pd ×2 at 0.3333 0.6667 0.7431; neighbours 4 Ge at 2.61–2.81 Å, 9 Pd at 2.79–2.90 Å
Pd ×2 at 0.0000 0.0000 0.7477; neighbours 4 Ge at 2.59–2.61 Å, 10 Pd at 2.66–3.22 Å
Pd ×1 at 0.0000 0.0000 0.0000; neighbours 8 Pd at 2.66 Å, 6 Ge at 3.10 Å
Pd ×6 at 0.3822 0.3087 0.0683; neighbours 4 Ge at 2.45–3.09 Å, 11 Pd at 2.67–3.46 Å
Volume 489.5 Å³ per formula unit, formation energy -1725 kJ/mol

---

Pm2PdGe
Space group Fm-3m (No. 225), 16 atoms in the conventional cell
Cell: a = 7.159 Å
Pm ×8 at 0.7500 0.7500 0.7500; neighbours 4 Pd at 3.10 Å, 4 Ge at 3.10 Å, 6 Pm at 3.58 Å
Ge ×4 at 0.0000 0.0000 0.0000; neighbours 8 Pm at 3.10 Å
Pd ×4 at 0.5000 0.5000 0.5000; neighbours 8 Pm at 3.10 Å
Volume 91.7 Å³ per formula unit, formation energy -315 kJ/mol
Same arrangement of atoms: LiPm2Pt, Pr2ZnIn, Er2AgIn, Sm2HgPb

---

PrPd2Ge2
Space group I4/mmm (No. 139), 10 atoms in the conventional cell
Cell: a = 4.266 Å, c = 10.121 Å
Pr ×2 at 0.0000 0.0000 0.0000; neighbours 10 Ge at 3.26–3.83 Å, 8 Pd at 3.31 Å, 4 Pr at 4.27 Å
Ge ×4 at 0.5000 0.5000 0.8782; neighbours 1 Ge at 2.47 Å, 4 Pd at 2.50 Å, 5 Pr at 3.26–3.83 Å
Pd ×4 at 0.5000 0.0000 0.7500; neighbours 4 Ge at 2.50 Å, 4 Pd at 3.02 Å, 4 Pr at 3.31 Å
Volume 92.1 Å³ per formula unit, formation energy -449 kJ/mol
Same arrangement of atoms: EuNi2As2, YRu2Si2, DyPd2Ge2, EuIr2Si2

---

PrPdGe
Space group C2/m (No. 12), 12 atoms in the conventional cell
Cell: a = 10.354 Å, b = 4.439 Å, c = 7.274 Å, β = 132.49 °
Pr ×4 at 0.4553 0.0000 0.1942; neighbours 6 Pd at 3.04–3.26 Å, 6 Ge at 3.12–3.31 Å, 8 Pr at 3.52–5.03 Å
Ge ×4 at 0.1593 0.0000 0.6015; neighbours 3 Pd at 2.54–2.84 Å, 1 Ge at 2.55 Å, 6 Pr at 3.12–3.31 Å
Pd ×4 at 0.3200 0.5000 0.7684; neighbours 3 Ge at 2.54–2.84 Å, 1 Pd at 2.88 Å, 6 Pr at 3.04–3.26 Å
Volume 61.6 Å³ per formula unit, formation energy -275 kJ/mol

---

Sc2PdGe
Space group P1 (No. 1), 4 atoms in the conventional cell
Cell: a = 4.656 Å, b = 4.667 Å, c = 4.674 Å, α = 90.21 °, β = 119.82 °, γ = 119.82 °
Sc ×1 at 0.7459 0.2461 0.7435; neighbours 4 Pd at 2.78–2.98 Å, 4 Ge at 2.84–2.89 Å, 6 Sc at 3.30–3.32 Å
Sc ×1 at 0.7468 0.7454 0.2455; neighbours 4 Pd at 2.76–2.95 Å, 4 Ge at 2.84–2.88 Å, 6 Sc at 3.30–3.32 Å
Ge ×1 at 0.2421 0.9909 0.9883; neighbours 8 Sc at 2.84–2.89 Å, 2 Pd at 3.17–3.23 Å
Pd ×1 at 0.2652 0.5175 0.5227; neighbours 8 Sc at 2.76–2.98 Å, 2 Ge at 3.17–3.23 Å
Volume 72.1 Å³ per formula unit, formation energy -325 kJ/mol

---

ScPdGe
Space group P-62m (No. 189), 9 atoms in the conventional cell
Cell: a = 6.662 Å, c = 3.926 Å
Sc ×3 at 0.0000 0.5763 0.0000; neighbours 5 Ge at 2.79–2.82 Å, 6 Pd at 2.94–3.14 Å, 6 Sc at 3.45–3.93 Å
Ge ×2 at 0.3333 0.6667 0.5000; neighbours 3 Pd at 2.55 Å, 6 Sc at 2.79 Å
Ge ×1 at 0.0000 0.0000 0.0000; neighbours 6 Pd at 2.57 Å, 3 Sc at 2.82 Å
Pd ×3 at 0.0000 0.2478 0.5000; neighbours 4 Ge at 2.55 Å, 2 Pd at 2.86 Å, 6 Sc at 2.94–3.14 Å
Volume 50.3 Å³ per formula unit, formation energy -288 kJ/mol
Same arrangement of atoms: LiYbGe, MgYGa, YbCdGe, MnRhAs

---

SmPd2Ge
Space group Pnma (No. 62), 16 atoms in the conventional cell
Cell: a = 7.532 Å, b = 6.959 Å, c = 5.577 Å
Sm ×4 at 0.4661 0.2500 0.3541; neighbours 5 Ge at 3.01–3.72 Å, 10 Pd at 3.01–3.55 Å, 4 Sm at 3.88–3.94 Å
Ge ×4 at 0.1210 0.2500 0.6485; neighbours 6 Pd at 2.52–2.65 Å, 5 Sm at 3.01–3.72 Å
Pd ×8 at 0.3233 0.0517 0.9087; neighbours 3 Ge at 2.52–2.65 Å, 4 Pd at 2.76–3.08 Å, 5 Sm at 3.01–3.55 Å
Volume 73.1 Å³ per formula unit, formation energy -372 kJ/mol

---

Sm2Pd3Ge5
Space group Ibam (No. 72), 40 atoms in the conventional cell
Cell: a = 10.136 Å, b = 11.870 Å, c = 6.072 Å
Sm ×8 at 0.2694 0.8704 0.5000; neighbours 10 Ge at 3.02–3.32 Å, 7 Pd at 3.18–3.48 Å, 4 Sm at 4.19–4.32 Å
Ge ×8 at 0.0000 0.7760 0.7500; neighbours 3 Pd at 2.47–2.66 Å, 2 Ge at 2.61 Å, 4 Sm at 3.28–3.32 Å
Ge ×8 at 0.8425 0.1057 0.0000; neighbours 3 Pd at 2.41–2.53 Å, 2 Ge at 2.61 Å, 4 Sm at 3.02–3.25 Å
Ge ×4 at 0.0000 0.5000 0.7500; neighbours 4 Pd at 2.51 Å, 4 Sm at 3.18 Å
Pd ×8 at 0.1087 0.6405 0.5000; neighbours 5 Ge at 2.41–2.51 Å, 5 Sm at 3.18–3.44 Å
Pd ×4 at 0.0000 0.0000 0.2500; neighbours 6 Ge at 2.53–2.66 Å, 2 Pd at 3.04 Å, 4 Sm at 3.48 Å
Volume 182.6 Å³ per formula unit, formation energy -787 kJ/mol